Relaxed crystal structures (computed, ±5 kJ/mol per atom)

Rh4P3
Space group Pnma (No. 62), 28 atoms in the conventional cell
Cell: a = 11.605 Å, b = 3.314 Å, c = 9.948 Å
P ×4 at 0.1310 0.7500 0.9231; neighbours 6 Rh at 2.27–2.50 Å
P ×4 at 0.3725 0.7500 0.0819; neighbours 7 Rh at 2.29–2.52 Å
P ×4 at 0.1230 0.7500 0.2403; neighbours 7 Rh at 2.26–2.60 Å
Rh ×4 at 0.2723 0.2500 0.9318; neighbours 5 P at 2.26–2.52 Å, 9 Rh at 2.79–3.48 Å
Rh ×4 at 0.5642 0.2500 0.4060; neighbours 5 P at 2.27–2.50 Å, 7 Rh at 2.90–3.31 Å
Rh ×4 at 0.4737 0.7500 0.8827; neighbours 5 P at 2.30–2.46 Å, 10 Rh at 2.85–3.54 Å
Rh ×4 at 0.7940 0.2500 0.2890; neighbours 5 P at 2.28–2.60 Å, 8 Rh at 2.79–3.54 Å
Volume 95.7 Å³ per formula unit, formation energy -485 kJ/mol

MnUMo4O16
Space group P2/c (No. 13), 44 atoms in the conventional cell
Cell: a = 7.970 Å, b = 6.530 Å, c = 13.850 Å, β = 124.73 °
U ×2 at 0.5000 0.2887 0.2500; neighbours 7 O at 1.83–2.32 Å
Mn ×2 at 0.0000 0.7092 0.7500; neighbours 7 O at 2.16–2.28 Å
Mo ×4 at 0.7034 0.8246 0.4111; neighbours 6 O at 1.72–2.28 Å
Mo ×4 at 0.1951 0.8244 0.4022; neighbours 6 O at 1.72–2.28 Å
O ×4 at 0.6889 0.8522 0.9349; neighbours 2 Mo at 1.90–2.15 Å, 1 U at 2.30 Å
O ×4 at 0.5886 0.8473 0.0960; neighbours 2 Mo at 1.72–2.28 Å
O ×4 at 0.9109 0.8390 0.4034; neighbours 2 Mo at 1.72–2.28 Å
O ×2 at 0.0000 0.9415 0.2500; neighbours 2 Mo at 1.93 Å, 1 Mn at 2.28 Å
O ×4 at 0.7279 0.2928 0.2489; neighbours 1 U at 1.83 Å, 1 Mn at 2.16 Å
O ×4 at 0.1316 0.4293 0.8688; neighbours 1 Mo at 1.72 Å, 1 Mn at 2.28 Å
O ×4 at 0.8183 0.8437 0.5674; neighbours 2 Mo at 1.81–2.22 Å, 1 Mn at 2.26 Å
O ×4 at 0.6294 0.5677 0.3757; neighbours 1 Mo at 1.75 Å, 1 U at 2.32 Å
O ×2 at 0.5000 0.9331 0.2500; neighbours 2 Mo at 2.00 Å, 1 U at 2.32 Å
Volume 296.2 Å³ per formula unit, formation energy -4794 kJ/mol

Na6In2Ta6Si9S3O48
Space group P1 (No. 1), 222 atoms in the conventional cell
Cell: a = 8.845 Å, b = 15.267 Å, c = 22.231 Å, α = 90.31 °, β = 90.10 °, γ = 90.00 °
Na: neighbours 5 to 8 O at 2.22–3.03 Å
Ta: neighbours 6 O at 1.84–2.33 Å
In: neighbours 6 O at 1.99–2.49 Å
Si: neighbours 4 O at 1.57–1.69 Å
S: neighbours 4 O at 1.44–1.52 Å
O: neighbours 0 to 1 Si at 1.57–1.69 Å, 0 to 1 Ta at 1.84–2.33 Å, 0 to 1 S at 1.44–1.52 Å, 0 to 1 In at 1.99–2.49 Å, 0 to 3 Na at 2.22–3.03 Å
Volume 1000.6 Å³ per formula unit, formation energy -19067 kJ/mol

AlVO3
Space group Pnma (No. 62), 20 atoms in the conventional cell
Cell: a = 4.978 Å, b = 7.669 Å, c = 4.943 Å
Al ×4 at 0.4929 0.7500 0.9785; neighbours 4 O at 1.79–1.86 Å
V ×4 at 0.0000 0.5000 0.0000; neighbours 6 O at 1.93–2.15 Å
O ×8 at 0.8345 0.4205 0.6530; neighbours 1 Al at 1.79 Å, 2 V at 1.93–2.00 Å
O ×4 at 0.8616 0.2500 0.1385; neighbours 2 Al at 1.83–1.86 Å, 2 V at 2.15 Å
Volume 47.2 Å³ per formula unit, formation energy -1372 kJ/mol

TmRuSi
Space group Pnma (No. 62), 12 atoms in the conventional cell
Cell: a = 6.867 Å, b = 4.237 Å, c = 7.072 Å
Tm ×4 at 0.4910 0.7500 0.3129; neighbours 6 Ru at 2.90–3.34 Å, 6 Si at 2.94–3.24 Å, 6 Tm at 3.39–4.24 Å
Si ×4 at 0.8016 0.7500 0.6069; neighbours 4 Ru at 2.44–2.53 Å, 6 Tm at 2.94–3.24 Å
Ru ×4 at 0.3451 0.2500 0.0651; neighbours 4 Si at 2.44–2.53 Å, 6 Tm at 2.90–3.34 Å, 2 Ru at 3.14 Å
Volume 51.4 Å³ per formula unit, formation energy -246 kJ/mol

CdVHPO6
Space group P2_1 (No. 4), 20 atoms in the conventional cell
Cell: a = 5.188 Å, b = 6.885 Å, c = 7.050 Å, β = 93.63 °
V ×2 at 0.5736 0.0041 0.5325; neighbours 5 O at 1.62–2.01 Å
Cd ×2 at 0.9872 0.5320 0.0655; neighbours 6 O at 2.23–2.54 Å
P ×2 at 0.5430 0.7986 0.1410; neighbours 4 O at 1.53–1.56 Å
H ×2 at 0.9120 0.6002 0.6825
O ×2 at 0.7340 0.7932 0.9844; neighbours 1 P at 1.53 Å, 2 Cd at 2.23–2.28 Å
O ×2 at 0.2605 0.7949 0.0659; neighbours 1 P at 1.53 Å, 2 Cd at 2.24–2.30 Å
O ×2 at 0.8664 0.9800 0.6226; neighbours 1 V at 1.62 Å, 1 Cd at 2.31 Å
O ×2 at 0.5661 0.2867 0.4581; neighbours 2 V at 1.67–2.01 Å
O ×2 at 0.6017 0.6092 0.2572; neighbours 1 P at 1.56 Å, 1 V at 1.93 Å, 1 Cd at 2.54 Å
O ×2 at 0.6037 0.9795 0.2636; neighbours 1 P at 1.54 Å, 1 V at 1.92 Å
Volume 125.7 Å³ per formula unit, formation energy -1722 kJ/mol

MgCu3Ti4O12
Space group P1 (No. 1), 20 atoms in the conventional cell
Cell: a = 6.360 Å, b = 6.383 Å, c = 6.622 Å, α = 109.57 °, β = 110.08 °, γ = 107.11 °
Mg ×1 at 0.1384 0.5284 0.6600; neighbours 6 O at 1.98–2.27 Å
Ti ×1 at 0.9862 0.4855 0.9819; neighbours 6 O at 1.80–2.27 Å, 1 Cu at 2.50 Å
Ti ×1 at 0.0275 0.0113 0.5084; neighbours 6 O at 1.82–2.14 Å
Ti ×1 at 0.5267 0.5410 0.5257; neighbours 6 O at 1.80–2.23 Å
Ti ×1 at 0.4746 0.9901 0.0167; neighbours 6 O at 1.80–2.24 Å, 1 Cu at 2.54 Å
Cu ×1 at 0.5099 0.0057 0.5176; neighbours 4 O at 1.92–2.06 Å
Cu ×1 at 0.8603 0.4169 0.2816; neighbours 5 O at 1.91–2.15 Å, 2 Ti at 2.50–2.54 Å
Cu ×1 at 0.5116 0.5143 0.0239; neighbours 4 O at 1.95–1.98 Å
O ×1 at 0.2042 0.8924 0.7319; neighbours 2 Ti at 1.80–2.03 Å, 1 Mg at 2.09 Å
O ×1 at 0.8341 0.1411 0.3454; neighbours 2 Ti at 1.91–2.19 Å, 1 Cu at 1.92 Å, 1 Mg at 2.27 Å
O ×1 at 0.2019 0.5097 0.3500; neighbours 2 Ti at 1.90–2.27 Å, 1 Cu at 1.91 Å, 1 Mg at 2.20 Å
O ×1 at 0.7016 0.8221 0.5280; neighbours 2 Ti at 1.80–2.14 Å, 1 Cu at 1.92 Å
O ×1 at 0.5114 0.6928 0.8354; neighbours 1 Cu at 1.95 Å, 1 Mg at 1.98 Å, 2 Ti at 2.00 Å
O ×1 at 0.8840 0.6892 0.2122; neighbours 2 Cu at 1.92–1.97 Å, 2 Ti at 1.97–2.07 Å
O ×1 at 0.3179 0.8168 0.1381; neighbours 2 Ti at 1.83–2.10 Å, 1 Cu at 2.06 Å
O ×1 at 0.5199 0.3300 0.2131; neighbours 2 Cu at 1.91–1.98 Å, 2 Ti at 1.99–2.03 Å
O ×1 at 0.8334 0.5199 0.7188; neighbours 2 Ti at 1.80–2.00 Å, 1 Mg at 2.09 Å
O ×1 at 0.3131 0.1836 0.5109; neighbours 2 Ti at 1.82–2.23 Å, 1 Cu at 1.92 Å
O ×1 at 0.1449 0.3257 0.8309; neighbours 2 Ti at 1.92–2.07 Å, 1 Cu at 1.95 Å, 1 Mg at 1.98 Å
O ×1 at 0.7069 0.1982 0.8923; neighbours 2 Ti at 1.87–2.24 Å, 2 Cu at 2.04–2.15 Å
Volume 210.9 Å³ per formula unit, formation energy -4497 kJ/mol

As2Te5Br4O5F26
Space group P-1 (No. 2), 168 atoms in the conventional cell
Cell: a = 9.713 Å, b = 17.623 Å, c = 18.689 Å, α = 103.52 °, β = 103.56 °, γ = 104.97 °
Te: neighbours 5 F at 1.82–1.84 Å, 1 O at 1.84 Å
As: neighbours 0 to 4 Br at 2.23 Å, 0 to 1 F at 1.72 Å, 0 to 5 O at 1.80–1.82 Å
Br: neighbours 1 As at 2.23 Å
O: neighbours 1 As at 1.80–1.82 Å, 1 Te at 1.84 Å
F: neighbours 0 to 1 Te at 1.82–1.84 Å, 0 to 1 As at 1.72 Å
Volume 713.3 Å³ per formula unit, formation energy -7072 kJ/mol